Relaxed crystal structure (computed, machine-learned potential, ±0.7 kcal/mol per atom)

### CsGdMo2O8
Space group C2/c (No. 15), 48 atoms in the conventional cell
Cell: a = 10.674 Å, b = 10.533 Å, c = 7.706 Å, β = 130.60 °
Cs ×4 at 0.0000 0.1937 0.2500; neighbours 14 O at 2.88–3.94 Å
Gd ×4 at 0.0000 0.7686 0.2500; neighbours 8 O at 2.30–2.64 Å
Mo ×8 at 0.8077 0.5017 0.2665; neighbours 6 O at 1.74–2.41 Å
O ×8 at 0.8155 0.4292 0.0709; neighbours 2 Mo at 1.74–2.41 Å, 2 Cs at 2.88–2.90 Å
O ×8 at 0.2679 0.6581 0.3677; neighbours 1 Mo at 1.83 Å, 2 Gd at 2.43–2.64 Å, 2 Cs at 3.17–3.94 Å
O ×8 at 0.0256 0.6066 0.4718; neighbours 2 Mo at 1.97–2.08 Å, 1 Gd at 2.30 Å, 1 Cs at 3.14 Å
O ×8 at 0.6330 0.4260 0.2013; neighbours 1 Mo at 1.77 Å, 1 Gd at 2.37 Å, 2 Cs at 3.05–3.29 Å
Volume 164.5 Å³ per formula unit, formation energy -705 kcal/mol